Lowest-energy products of mixtures of solids, 0 K (computed, machine-learned potential)

SnS + Cd → Sn + CdS   -52 ± 10 kJ/mol
17 Cr2S3 + 23 P2S3 → 4 CrP4 + 30 CrPS4   -833 ± 90 kJ/mol
YbCl3 + NiCl2: no products of lower energy found
TcO2 + ZrO2: no products of lower energy found
9 PdTe2 + 9 Pt → Pd9Te4 + 4 Pt2Te3 + PtTe2   -327 ± 130 kJ/mol
NaBr + Sn: no products of lower energy found
3 MoCl4 + 4 Pr → 3 Mo + 4 PrCl3   -2778 ± 40 kJ/mol
Ag2Se + WSe2: no products of lower energy found
LiF + CuF2: no products of lower energy found
ReSe2 + Os: no products of lower energy found


SnPS3 polymorphs (±7 meV/atom)

a) Pc, 113.6 Å³ per formula unit, energy above the lowest 0 meV/atom; a = 6.503 Å, b = 7.413 Å, c = 11.358 Å, β = 123.9 °
   Sn: 7 S at 2.71–3.40 Å
   P: 3 S at 2.01–2.04 Å, 1 P at 2.21 Å
   S: 1 P at 2.01–2.04 Å, 2 to 3 Sn at 2.71–3.40 Å

b) P-1, 114.4 Å³ per formula unit, energy above the lowest 46 meV/atom; a = 6.060 Å, b = 6.609 Å, c = 6.714 Å, α = 62.8 °, β = 88.7 °, γ = 74.3 °
   Sn: 6 S at 2.67–3.23 Å
   P: 3 S at 1.99–2.08 Å, 1 P at 2.21 Å
   S: 1 P at 1.99–2.08 Å, 2 Sn at 2.67–3.23 Å

c) P2_1/c, 112.2 Å³ per formula unit, energy above the lowest 3 meV/atom; a = 6.502 Å, b = 7.384 Å, c = 11.258 Å, β = 123.9 °
   Sn: 8 S at 2.74–3.42 Å
   P: 3 S at 2.02–2.04 Å, 1 P at 2.20 Å
   S: 1 P at 2.02–2.04 Å, 2 to 3 Sn at 2.74–3.42 Å


Lowest-energy products of mixtures of solids, 0 K

SnS2 + Yb2S3: no products of lower energy found
MgSe + WSe2: no products of lower energy found
WBr6 + PBr5: no products of lower energy found
2 BF3 + 3 Mg ⟶ 2 B + 3 MgF2   −249 ± 5 kcal/mol
3 OsSe2 + 4 Er ⟶ 3 Os + 2 Er2Se3   −436 ± 11 kcal/mol
PCl5 + SnCl4 ⟶ SnPCl9   −14 ± 1.8 kcal/mol
Al2S3 + Pb: no products of lower energy found
2 H2Se + Th ⟶ 2 H2 + ThSe2   −140 ± 9 kcal/mol
6 PtS + 7 Ga ⟶ 3 Pt2Ga + 2 Ga2S3   −206 ± 15 kcal/mol
8 NdBr3 + 3 Ho ⟶ 3 HoBr2 + 2 Nd4Br9   −15 ± 16 kcal/mol


Crystal structures (±0.05 eV per atom)

### SnS2
Space group P-3m1 (No. 164), 3 atoms in the conventional cell
Cell: a = 3.636 Å, c = 5.871 Å
Sn ×1 at 0.0000 0.0000 0.0000; neighbours 6 S at 2.55 Å
S ×2 at 0.3333 0.6667 0.2480; neighbours 3 Sn at 2.55 Å
Volume 67.2 Å³ per formula unit, formation energy -1.55 eV per formula unit

### Cs2RbInF6
Space group Fm-3m (No. 225), 40 atoms in the conventional cell
Cell: a = 9.378 Å
Cs ×8 at 0.7500 0.7500 0.2500; neighbours 12 F at 3.33 Å
Rb ×4 at 0.5000 0.5000 0.0000; neighbours 6 F at 2.63 Å
In ×4 at 0.5000 0.0000 0.0000; neighbours 6 F at 2.06 Å
F ×24 at 0.7197 0.0000 0.0000; neighbours 1 In at 2.06 Å, 1 Rb at 2.63 Å, 4 Cs at 3.33 Å
Volume 206.2 Å³ per formula unit, formation energy -29.84 eV per formula unit

### Li7CoO4F2
Space group P1 (No. 1), 28 atoms in the conventional cell
Cell: a = 5.202 Å, b = 5.663 Å, c = 9.861 Å, α = 76.10 °, β = 86.54 °, γ = 65.40 °
Li ×1 at 0.9576 0.7203 0.2174; neighbours 2 F at 1.85–1.89 Å, 2 O at 1.94–2.06 Å
Li ×1 at 0.5164 0.6300 0.7465; neighbours 3 O at 1.83–1.97 Å, 1 F at 1.94 Å
Li ×1 at 0.4517 0.6529 0.3858; neighbours 1 F at 1.85 Å, 3 O at 1.87–2.17 Å
Li ×1 at 0.0922 0.1868 0.1452; neighbours 3 F at 1.80–1.87 Å, 1 O at 1.99 Å
Li ×1 at 0.9456 0.3548 0.4245; neighbours 1 F at 1.87 Å, 3 O at 1.88–2.17 Å
Li ×1 at 0.4934 0.3310 0.9698; neighbours 1 F at 1.90 Å, 3 O at 1.96–2.16 Å
Li ×1 at 0.9899 0.0147 0.6448; neighbours 4 O at 2.01–2.26 Å, 1 F at 2.10 Å
Li ×1 at 0.5188 0.6919 0.0797; neighbours 2 F at 1.85–1.88 Å, 2 O at 1.92–2.01 Å
Li ×1 at 0.0173 0.6790 0.5272; neighbours 3 O at 1.88–2.15 Å, 1 F at 2.15 Å
Li ×1 at 0.0112 0.5956 0.9138; neighbours 3 O at 1.83–2.03 Å, 1 F at 1.93 Å
Li ×1 at 0.4948 0.3602 0.6143; neighbours 4 O at 1.85–1.97 Å
Li ×1 at 0.5890 0.1746 0.2841; neighbours 2 F at 1.77–2.00 Å, 2 O at 1.94–2.03 Å
Li ×1 at 0.0196 0.3599 0.7436; neighbours 1 F at 1.82 Å, 3 O at 1.84–2.03 Å
Li ×1 at 0.5238 0.9937 0.8606; neighbours 4 O at 2.00–2.14 Å, 1 F at 2.34 Å
Co ×1 at 0.0039 0.0095 0.9350; neighbours 4 O at 1.82–1.93 Å
Co ×1 at 0.4785 0.9996 0.5064; neighbours 4 O at 1.85–1.89 Å
O ×1 at 0.7243 0.7865 0.3917; neighbours 5 Li at 1.87–2.17 Å, 1 Co at 1.89 Å
O ×1 at 0.7242 0.2380 0.7863; neighbours 6 Li at 1.92–2.16 Å, 1 Co at 1.93 Å
O ×1 at 0.7936 0.8385 0.0280; neighbours 1 Co at 1.82 Å, 4 Li at 1.92–2.00 Å
O ×1 at 0.3210 0.7547 0.5643; neighbours 1 Co at 1.85 Å, 5 Li at 1.88–2.01 Å
O ×1 at 0.3259 0.7218 0.9014; neighbours 5 Li at 1.83–2.14 Å, 1 Co at 1.87 Å
O ×1 at 0.6654 0.2220 0.4635; neighbours 1 Co at 1.85 Å, 5 Li at 1.85–2.26 Å
O ×1 at 0.1803 0.2311 0.9436; neighbours 5 Li at 1.83–2.03 Å, 1 Co at 1.86 Å
O ×1 at 0.1989 0.2499 0.5890; neighbours 5 Li at 1.84–2.15 Å, 1 Co at 1.87 Å
F ×1 at 0.1655 0.3460 0.2667; neighbours 4 Li at 1.80–2.00 Å
F ×1 at 0.6981 0.3219 0.1254; neighbours 4 Li at 1.77–1.90 Å
F ×1 at 0.8411 0.7190 0.7271; neighbours 6 Li at 1.82–2.34 Å
F ×1 at 0.2580 0.8160 0.2140; neighbours 4 Li at 1.85–1.88 Å
Volume 128.1 Å³ per formula unit, formation energy -30.62 eV per formula unit

### Rb2PtBr4O
Space group Pnma (No. 62), 32 atoms in the conventional cell
Cell: a = 13.953 Å, b = 10.003 Å, c = 7.025 Å
Rb ×8 at 0.1463 0.5313 0.8121; neighbours 1 O at 2.91 Å, 8 Br at 3.37–3.69 Å
Pt ×4 at 0.3764 0.7500 0.7952; neighbours 1 O at 1.96 Å, 4 Br at 2.44–2.45 Å
Br ×8 at 0.3897 0.9941 0.8093; neighbours 1 Pt at 2.45 Å, 4 Rb at 3.40–3.69 Å
Br ×4 at 0.2167 0.2500 0.5885; neighbours 1 Pt at 2.44 Å, 4 Rb at 3.37–3.49 Å
Br ×4 at 0.9779 0.7500 0.9897; neighbours 1 Pt at 2.45 Å, 4 Rb at 3.44–3.59 Å
O ×4 at 0.2435 0.2500 0.1502; neighbours 1 Pt at 1.96 Å, 2 Rb at 2.91 Å
Volume 245.1 Å³ per formula unit, formation energy -7.63 eV per formula unit

### Na3Ca4Nb8P15S3O72
Space group P1 (No. 1), 105 atoms in the conventional cell
Cell: a = 8.696 Å, b = 8.705 Å, c = 22.436 Å, α = 89.73 °, β = 89.87 °, γ = 60.06 °
Na: neighbours 6 O at 2.28–2.99 Å
Ca: neighbours 6 O at 2.21–2.35 Å
Nb: neighbours 6 O at 1.89–2.07 Å
P: neighbours 4 O at 1.47–1.60 Å
S: neighbours 4 O at 1.42–1.51 Å
O: neighbours 0 to 1 P at 1.47–1.60 Å, 0 to 1 Nb at 1.89–2.07 Å, 0 to 1 Ca at 2.21–2.35 Å, 0 to 1 Na at 2.28–2.99 Å, 0 to 1 S at 1.42–1.51 Å
Volume 1471.6 Å³ per formula unit, formation energy -273.23 eV per formula unit

### LiMn2PO6
Space group Pnma (No. 62), 40 atoms in the conventional cell
Cell: a = 11.586 Å, b = 5.085 Å, c = 7.621 Å
Li ×4 at 0.0585 0.7500 0.0126; neighbours 4 O at 1.99–2.02 Å
Mn ×4 at 0.0756 0.2500 0.2924; neighbours 5 O at 1.84–2.05 Å
Mn ×4 at 0.0880 0.2500 0.6877; neighbours 5 O at 1.84–2.03 Å
P ×4 at 0.2044 0.7500 0.4722; neighbours 4 O at 1.49–1.58 Å
O ×8 at 0.0127 0.9998 0.8186; neighbours 2 Mn at 1.84 Å, 2 Li at 1.99–2.02 Å
O ×8 at 0.1231 0.5019 0.4877; neighbours 1 P at 1.58 Å, 2 Mn at 2.03 Å
O ×4 at 0.2103 0.2500 0.1189; neighbours 1 P at 1.49 Å, 1 Mn at 2.05 Å
O ×4 at 0.2516 0.7500 0.2886; neighbours 1 P at 1.50 Å, 1 Mn at 2.01 Å
Volume 112.2 Å³ per formula unit, formation energy -22.36 eV per formula unit

### Ni5P2
Space group P6_3 (No. 173), 42 atoms in the conventional cell
Cell: a = 6.557 Å, c = 12.184 Å
Ni ×2 at 0.0000 0.0000 0.5737; neighbours 4 P at 2.33–2.35 Å, 9 Ni at 2.48–2.59 Å
Ni ×2 at 0.6667 0.3333 0.4453; neighbours 4 P at 2.28–2.70 Å, 9 Ni at 2.60–3.00 Å
Ni ×2 at 0.3333 0.6667 0.4297; neighbours 4 P at 2.23–2.39 Å, 9 Ni at 2.57–2.60 Å
Ni ×6 at 0.7626 0.9983 0.4038; neighbours 3 P at 2.25–2.28 Å, 10 Ni at 2.47–2.76 Å
Ni ×6 at 0.3923 0.0147 0.3055; neighbours 4 P at 2.20–2.57 Å, 9 Ni at 2.47–2.81 Å
Ni ×6 at 0.6764 0.9628 0.1930; neighbours 4 P at 2.20–2.49 Å, 8 Ni at 2.46–2.81 Å
Ni ×6 at 0.4225 0.0719 0.0906; neighbours 4 P at 2.21–2.89 Å, 10 Ni at 2.46–3.00 Å
P ×2 at 0.0000 0.0000 0.2668; neighbours 10 Ni at 2.20–2.57 Å
P ×2 at 0.6667 0.3333 0.2235; neighbours 10 Ni at 2.20–2.70 Å
P ×2 at 0.3333 0.6667 0.2466; neighbours 7 Ni at 2.21–2.23 Å
P ×6 at 0.3303 0.0053 0.5009; neighbours 10 Ni at 2.21–2.89 Å
Volume 75.6 Å³ per formula unit, formation energy -3.53 eV per formula unit

### Nb3Cl5O2
Space group Pnnm (No. 58), 40 atoms in the conventional cell
Cell: a = 8.042 Å, b = 14.449 Å, c = 6.669 Å
Nb ×8 at 0.7384 0.7596 0.7120; neighbours 2 O at 2.01–2.12 Å, 4 Cl at 2.41–2.60 Å, 2 Nb at 2.69–2.83 Å
Nb ×4 at 0.4740 0.1348 0.5000; neighbours 2 O at 2.01 Å, 4 Cl at 2.44–2.59 Å, 2 Nb at 2.69 Å
Cl ×4 at 0.1730 0.1118 0.5000; neighbours 3 Nb at 2.44 Å
Cl ×4 at 0.0000 0.5000 0.2425; neighbours 2 Nb at 2.54 Å
Cl ×4 at 0.2084 0.8746 0.0000; neighbours 2 Nb at 2.41 Å
Cl ×4 at 0.2046 0.8598 0.5000; neighbours 3 Nb at 2.59 Å
Cl ×4 at 0.2738 0.6290 0.5000; neighbours 2 Nb at 2.52 Å
O ×8 at 0.4897 0.7737 0.7226; neighbours 3 Nb at 2.01–2.12 Å
Volume 193.8 Å³ per formula unit, formation energy -19.02 eV per formula unit


Coordination of Sn by S alone, 658 crystal sites

{"neighbours": "6", "share": "39%"}
{"neighbours": "4", "share": "39%"}
{"neighbours": "5", "share": "13%"}
{"neighbours": "7", "share": "4%"}
{"neighbours": "8", "share": "2%"}
{"neighbours": "other", "share": "3%"}


ASnS3 (Pnma), A = Ca, Sr and Ba (±0.03 eV per atom)

- CaSnS3: a 8.211 Å, b 3.773 Å, c 13.589 Å, A–S distance 2.93 Å, energy of formation -6.22 eV per formula unit
- SrSnS3: a 8.215 Å, b 3.850 Å, c 14.026 Å, A–S distance 3.04 Å, energy of formation -6.64 eV per formula unit
- BaSnS3: a 8.473 Å, b 3.911 Å, c 14.440 Å, A–S distance 3.14 Å, energy of formation -6.82 eV per formula unit


Lowest-energy products of mixtures of solids, 0 K

SnS2 + 2 PbS2 -> 2 S + PbS + PbSnS3   -0.22 ± 0.3 eV
NiCl2 + Hg2Cl2: no products of lower energy found
V2O5 + MnO2: no products of lower energy found
Lu2Te3 + 3 Sr -> 2 Lu + 3 SrTe   -4.24 ± 0.3 eV
P3N5 + 8 Y -> 5 YN + 3 YP   -27.83 ± 1.3 eV
EuF2 + CrF3 -> CrF2 + EuF3   -0.36 ± 0.05 eV
PbF2 + LiF: no products of lower energy found
AgF + ErF3: no products of lower energy found
Ho2S3 + Pt: no products of lower energy found
La2Te3 + CuTe -> Cu + 2 LaTe2   -0.22 ± 0.3 eV


3 SnS2 + 4 Gd = 3 Sn + 2 Gd2S3
Formation energies (kJ/mol): SnS2 -149; Gd 0; Sn 0; Gd2S3 -1155.
ΔE = 3×(0) + 2×(-1155) − 3×(-149) − 4×(0) = -1863 ± 40 kJ/mol

FeCl3 + 3 K = Fe + 3 KCl
Formation energies (kJ/mol): FeCl3 -409.3; K 0.0; Fe 0.0; KCl -436.9.
ΔE = 1×(0.0) + 3×(-436.9) − 1×(-409.3) − 3×(0.0) ≈ -901 ± 13 kJ/mol

Ga2S3 + Os: no products of lower energy found

Sc2Te3 + Ru: no products of lower energy found


3 SnS2 + 4 In ⟶ 2 SnS + In4SnS4   −72 ± 10 kcal/mol
TcO2 + Rh2O3: no products of lower energy found
HfO2 + Cd: no products of lower energy found
NdCl3 + NbCl5: no products of lower energy found
PtS + Ir: no products of lower energy found
Fe2O3 + 4 Cs ⟶ Fe + Cs4FeO3   −66 ± 4 kcal/mol


Bond lengths by coordination number

Sn(IV)–S: neighbours 4; average length, median 2.39 Å; average length, middle 80% 2.37–2.41 Å; crystals 54; example Ba7Sn3S13. Sn(IV)–S: neighbours 5; average length, median 2.50 Å; average length, middle 80% 2.47–2.55 Å; crystals 9; example CaSn3S7. Sn(IV)–S: neighbours 6; average length, median 2.55 Å; average length, middle 80% 2.53–2.58 Å; crystals 31; example CaSn3S7.